Crystal structures (computed, from a machine-learned potential, ±0.05 eV per atom)

### Sr2CuF6
Space group C222 (No. 21), 72 atoms in the conventional cell
Cell: a = 8.016 Å, b = 8.077 Å, c = 16.403 Å
Sr ×4 at 0.0000 0.0000 0.6621; neighbours 8 F at 2.46–2.51 Å
Sr ×4 at 0.0000 0.5000 0.3379; neighbours 8 F at 2.45–2.52 Å
Sr ×4 at 0.2500 0.7500 0.8384; neighbours 8 F at 2.45–2.51 Å
Sr ×4 at 0.7500 0.2500 0.1619; neighbours 8 F at 2.46–2.51 Å
Cu ×4 at 0.2500 0.7500 0.5023; neighbours 4 F at 1.87–1.97 Å
Cu ×2 at 0.5000 0.5000 0.0000; neighbours 4 F at 1.89 Å
Cu ×2 at 0.0000 0.5000 0.0000; neighbours 4 F at 1.89 Å
F ×8 at 0.7497 0.5747 0.5812; neighbours 1 Cu at 1.97 Å, 2 Sr at 2.48 Å
F ×8 at 0.5762 0.7492 0.4216; neighbours 1 Cu at 1.87 Å, 2 Sr at 2.51 Å
F ×8 at 0.7467 0.4967 0.7512; neighbours 4 Sr at 2.45–2.50 Å
F ×8 at 0.4973 0.7532 0.2506; neighbours 4 Sr at 2.45–2.50 Å
F ×8 at 0.8314 0.5003 0.9197; neighbours 1 Cu at 1.89 Å, 2 Sr at 2.51 Å
F ×8 at 0.5001 0.6679 0.0803; neighbours 1 Cu at 1.89 Å, 2 Sr at 2.50 Å
Volume 132.8 Å³ per formula unit, formation energy -30.90 eV per formula unit

### Na7Mg3GeP5SO24
Space group P1 (No. 1), 123 atoms in the conventional cell
Cell: a = 8.738 Å, b = 8.744 Å, c = 21.197 Å, α = 90.39 °, β = 90.31 °, γ = 119.97 °
Na: neighbours 6 to 9 O at 2.27–3.03 Å
Mg: neighbours 6 O at 1.93–2.42 Å
Ge: neighbours 6 O at 1.82–1.97 Å
P: neighbours 4 O at 1.49–1.60 Å
S: neighbours 4 O at 1.44–1.50 Å
O: neighbours 0 to 1 P at 1.49–1.60 Å, 0 to 1 Mg at 1.93–2.42 Å, 0 to 3 Na at 2.27–3.03 Å, 0 to 1 S at 1.44–1.50 Å, 0 to 1 Ge at 1.82–1.97 Å
Volume 467.6 Å³ per formula unit, formation energy -104.60 eV per formula unit

### Co3CrH24C6N30O33
Space group P-1 (No. 2), 194 atoms in the conventional cell
Cell: a = 11.687 Å, b = 15.005 Å, c = 15.066 Å, α = 113.26 °, β = 105.18 °, γ = 104.74 °
Cr: neighbours 6 O at 1.96 Å
Co: neighbours 6 N at 1.83–2.18 Å
H: neighbours 1 N at 1.00 Å
C: neighbours 1 O at 1.28 Å, 2 N at 1.33 Å
N: neighbours 0 to 2 O at 1.13–1.24 Å, 0 to 1 Co at 1.83–2.18 Å, 0 to 2 H at 1.00 Å, 0 to 1 C at 1.33 Å
O: neighbours 0 to 1 C at 1.28 Å, 0 to 1 Cr at 1.96 Å, 0 to 1 N at 1.13–1.24 Å
Volume 1071.7 Å³ per formula unit, formation energy -31.95 eV per formula unit

### PbH6CNBr3
Space group Pnma (No. 62), 48 atoms in the conventional cell
Cell: a = 7.905 Å, b = 11.830 Å, c = 8.580 Å
H ×8 at 0.5084 0.6799 0.6567; neighbours 1 N at 1.03 Å
H ×4 at 0.6789 0.7500 0.5954; neighbours 1 N at 1.03 Å
H ×8 at 0.5251 0.6746 0.3769; neighbours 1 C at 1.09 Å
H ×4 at 0.3430 0.7500 0.4426; neighbours 1 C at 1.09 Å
Pb ×4 at 0.5000 0.0000 0.0000; neighbours 6 Br at 2.97 Å
C ×4 at 0.4802 0.7500 0.4360; neighbours 3 H at 1.09 Å, 1 N at 1.49 Å
Br ×4 at 0.4670 0.7500 0.0213; neighbours 2 Pb at 2.97 Å
Br ×8 at 0.7969 0.9699 0.7910; neighbours 2 Pb at 2.98 Å
N ×4 at 0.5491 0.7500 0.5972; neighbours 3 H at 1.03 Å, 1 C at 1.49 Å
Volume 200.6 Å³ per formula unit, formation energy -6.33 eV per formula unit

* * *

Crystal structures (±0.05 eV/atom)

Sr3H
Space group Cm (No. 8), 16 atoms in the conventional cell
Cell: a = 7.314 Å, b = 12.502 Å, c = 6.805 Å, β = 90.68 °
Sr ×4 at 0.9504 0.3390 0.7695; neighbours 1 H at 2.85 Å
Sr ×2 at 0.9675 0.0000 0.7348; neighbours 2 H at 2.46–2.78 Å
Sr ×2 at 0.6310 0.0000 0.2782; neighbours 2 H at 2.43–3.01 Å
Sr ×4 at 0.1285 0.8449 0.2748; neighbours 2 H at 2.43–2.83 Å
H ×2 at 0.9521 0.0000 0.3735; neighbours 4 Sr at 2.43–2.46 Å
H ×2 at 0.7916 0.5000 0.5248; neighbours 6 Sr at 2.78–3.01 Å
Volume 155.6 Å³ per formula unit, formation energy -0.169 eV/atom

Li7SbN4
Space group P-43n (No. 218), 96 atoms in the conventional cell
Cell: a = 9.793 Å
Li ×6 at 0.0000 0.0000 0.5000; neighbours 4 N at 2.10 Å, 2 Sb at 2.45 Å
Li ×6 at 0.0000 0.5000 0.2500; neighbours 4 N at 2.15 Å
Li ×8 at 0.2602 0.7398 0.2602; neighbours 4 N at 2.07–2.20 Å
Li ×12 at 0.5000 0.5000 0.2304; neighbours 4 N at 2.09–2.21 Å
Li ×24 at 0.5108 0.7308 0.2501; neighbours 4 N at 2.07–2.23 Å
Sb ×2 at 0.5000 0.5000 0.5000; neighbours 4 N at 2.00 Å
Sb ×6 at 0.5000 0.0000 0.2500; neighbours 4 N at 2.00 Å, 2 Li at 2.45 Å
N ×8 at 0.3823 0.6177 0.3823; neighbours 1 Sb at 2.00 Å, 7 Li at 2.07–2.21 Å
N ×24 at 0.3832 0.8789 0.1337; neighbours 1 Sb at 2.00 Å, 7 Li at 2.07–2.23 Å
Volume 117.4 Å³ per formula unit, formation energy -0.490 eV/atom

MgMoW3Te4S4
Space group Cm (No. 8), 26 atoms in the conventional cell
Cell: a = 5.780 Å, b = 3.337 Å, c = 38.529 Å, β = 90.12 °
Mg ×2 at 0.1718 0.5000 0.6284; neighbours 1 S at 2.76 Å
Te ×2 at 0.3330 0.0000 0.2976; neighbours 3 W at 2.69 Å
Te ×2 at 0.1680 0.5000 0.9512; neighbours 3 W at 2.69 Å
Te ×2 at 0.1667 0.5000 0.8538; neighbours 3 W at 2.69 Å
Te ×2 at 0.3343 0.0000 0.3950; neighbours 3 W at 2.69 Å
Mo ×2 at 0.1652 0.5000 0.7325; neighbours 6 S at 2.44 Å
W ×2 at 0.3341 0.0000 0.9026; neighbours 6 Te at 2.69 Å, 6 W at 3.34 Å
W ×2 at 0.3347 0.0000 0.5176; neighbours 6 S at 2.44 Å
W ×2 at 0.1669 0.5000 0.3463; neighbours 6 Te at 2.69 Å, 6 W at 3.34 Å
S ×2 at 0.3314 0.0000 0.6931; neighbours 3 Mo at 2.45 Å
S ×2 at 0.1686 0.5000 0.5567; neighbours 3 W at 2.45 Å, 1 Mg at 2.76 Å
S ×2 at 0.1676 0.5000 0.4787; neighbours 3 W at 2.44 Å
S ×2 at 0.3325 0.0000 0.7713; neighbours 3 Mo at 2.44 Å
Volume 371.5 Å³ per formula unit, formation energy -0.375 eV/atom

Bi2Zr2O7
Space group Fd-3m (No. 227), 88 atoms in the conventional cell, origin choice 2
Cell: a = 10.666 Å
Zr ×16 at 0.0000 0.5000 0.5000; neighbours 6 O at 2.09 Å
Bi ×16 at 0.7500 0.2500 0.0000; neighbours 8 O at 2.31–2.59 Å
O ×48 at 0.1250 0.6250 0.4161; neighbours 2 Zr at 2.09 Å, 2 Bi at 2.59 Å
O ×8 at 0.8750 0.3750 0.8750; neighbours 4 Bi at 2.31 Å
Volume 151.7 Å³ per formula unit, formation energy -2.519 eV/atom

NiB
Space group Cmcm (No. 63), 8 atoms in the conventional cell
Cell: a = 2.943 Å, b = 7.347 Å, c = 2.966 Å
Ni ×4 at 0.5000 0.3523 0.7500; neighbours 7 B at 2.10–2.17 Å, 10 Ni at 2.57–2.97 Å
B ×4 at 0.5000 0.0660 0.7500; neighbours 2 B at 1.77 Å, 7 Ni at 2.10–2.17 Å
Volume 16.0 Å³ per formula unit, formation energy -0.231 eV/atom

C12H5N18
Space group P-1 (No. 2), 70 atoms in the conventional cell
Cell: a = 7.556 Å, b = 9.790 Å, c = 10.023 Å, α = 100.35 °, β = 112.08 °, γ = 97.88 °
H ×2 at 0.1728 0.5292 0.9483; neighbours 1 N at 1.01 Å
H ×2 at 0.2605 0.4458 0.8210; neighbours 1 N at 1.02 Å
H ×2 at 0.2211 0.2188 0.6028; neighbours 1 N at 1.02 Å
H ×2 at 0.8499 0.3608 0.4481; neighbours 1 N at 1.02 Å
H ×2 at 0.7668 0.1925 0.3168; neighbours 1 N at 1.02 Å
C ×2 at 0.6562 0.7905 0.9545; neighbours 3 N at 1.34–1.37 Å
C ×2 at 0.8417 0.7370 0.8245; neighbours 3 N at 1.31–1.39 Å
C ×2 at 0.5492 0.5745 0.7895; neighbours 3 N at 1.32–1.39 Å
C ×2 at 0.7325 0.5102 0.6465; neighbours 3 N at 1.31–1.39 Å
C ×2 at 0.4615 0.3590 0.6234; neighbours 3 N at 1.33–1.38 Å
C ×2 at 0.3107 0.1151 0.4537; neighbours 3 N at 1.33–1.38 Å
C ×2 at 0.1344 0.8935 0.3181; neighbours 3 N at 1.32–1.40 Å
C ×2 at 0.5125 0.8857 0.1206; neighbours 3 N at 1.33–1.37 Å
C ×2 at 0.2462 0.7722 0.1437; neighbours 3 N at 1.31–1.38 Å
C ×2 at 0.9795 0.6684 0.1732; neighbours 3 N at 1.31–1.36 Å
C ×2 at 0.5828 0.9912 0.7114; neighbours 3 N at 1.33–1.38 Å
C ×2 at 0.9993 0.6743 0.6775; neighbours 3 N at 1.31–1.36 Å
N ×2 at 0.5207 0.6674 0.8877; neighbours 2 C at 1.32–1.34 Å
N ×2 at 0.8156 0.8291 0.9284; neighbours 2 C at 1.34 Å
N ×2 at 0.7087 0.6061 0.7549; neighbours 3 C at 1.39 Å
N ×2 at 0.4252 0.4480 0.7230; neighbours 2 C at 1.33 Å
N ×2 at 0.8771 0.5432 0.6076; neighbours 2 C at 1.31–1.36 Å
N ×2 at 0.6061 0.3836 0.5803; neighbours 2 C at 1.33 Å
N ×2 at 0.3281 0.2298 0.5639; neighbours 1 H at 1.02 Å, 2 C at 1.38 Å
N ×2 at 0.4405 0.1228 0.3932; neighbours 2 C at 1.33 Å
N ×2 at 0.1603 0.0081 0.4227; neighbours 2 C at 1.33 Å
N ×2 at 0.9902 0.7811 0.2791; neighbours 2 C at 1.32–1.36 Å
N ×2 at 0.2649 0.8923 0.2490; neighbours 3 C at 1.38–1.40 Å
N ×2 at 0.5410 0.0068 0.2235; neighbours 2 C at 1.33–1.36 Å
N ×2 at 0.6479 0.8974 0.0601; neighbours 2 C at 1.37 Å
N ×2 at 0.3738 0.7685 0.0811; neighbours 2 C at 1.33 Å
N ×2 at 0.1059 0.6595 0.1064; neighbours 2 C at 1.31–1.36 Å
N ×2 at 0.8347 0.5566 0.1290; neighbours 2 H at 1.01 Å, 1 C at 1.31 Å
N ×2 at 0.0123 0.2288 0.2123; neighbours 2 C at 1.31–1.36 Å
N ×2 at 0.1379 0.7108 0.6333; neighbours 2 H at 1.02 Å, 1 C at 1.31 Å
Volume 329.3 Å³ per formula unit, formation energy 0.187 eV/atom